## Crystal structures (computed, from a machine-learned potential, ±0.03 eV per atom)

### CsAuI3
Space group I4/mmm (No. 139), 20 atoms in the conventional cell
Cell: a = 8.175 Å, c = 11.907 Å
Cs ×4 at 0.5000 0.0000 0.7500
Au ×2 at 0.5000 0.5000 0.0000
Au ×2 at 0.0000 0.0000 0.0000
I ×8 at 0.2709 0.2709 0.5000
I ×4 at 0.0000 0.0000 0.7174
Volume 199.0 Å³ per formula unit, formation energy −3.89 eV per formula unit

---

### Cs2InAuI6
Space group Fm-3m (No. 225), 40 atoms in the conventional cell
Cell: a = 11.646 Å
Cs ×8 at 0.7500 0.2500 0.2500
In ×4 at 0.0000 0.0000 0.0000
Au ×4 at 0.5000 0.0000 0.0000
I ×24 at 0.2505 0.5000 0.5000
Volume 394.9 Å³ per formula unit, formation energy −9.15 eV per formula unit

---

### CsAuI4O12
Space group P-1 (No. 2), 36 atoms in the conventional cell
Cell: a = 7.630 Å, b = 7.852 Å, c = 10.797 Å, α = 75.93 °, β = 72.77 °, γ = 85.44 °
Cs ×2 at 0.0554 0.1776 0.1461
Au ×2 at 0.5738 0.0494 0.2116
I ×2 at 0.2880 0.2917 0.4150
I ×2 at 0.6632 0.3404 0.9019
I ×2 at 0.2345 0.7929 0.4668
I ×2 at 0.7608 0.6517 0.2459
O ×2 at 0.3686 0.2153 0.2531
O ×2 at 0.3480 0.5200 0.3411
O ×2 at 0.0589 0.3138 0.3980
O ×2 at 0.7026 0.1491 0.8356
O ×2 at 0.4177 0.3564 0.9492
O ×2 at 0.7045 0.2431 0.0677
O ×2 at 0.4854 0.8567 0.3721
O ×2 at 0.1804 0.9844 0.5338
O ×2 at 0.3116 0.6552 0.5995
O ×2 at 0.7807 0.8906 0.1519
O ×2 at 0.8697 0.6769 0.3683
O ×2 at 0.9547 0.5839 0.1295
Volume 299.6 Å³ per formula unit, formation energy −8.66 eV per formula unit

---

### Cs2AuSbI6
Space group Fm-3m (No. 225), 40 atoms in the conventional cell
Cell: a = 11.750 Å
Cs ×8 at 0.7500 0.7500 0.2500
Sb ×4 at 0.0000 0.5000 0.0000
Au ×4 at 0.0000 0.0000 0.0000
I ×24 at 0.7535 0.0000 0.0000
Volume 405.5 Å³ per formula unit, formation energy −8.29 eV per formula unit

---

### Cs2TlAuI6
Space group Fm-3m (No. 225), 40 atoms in the conventional cell
Cell: a = 11.738 Å
Cs ×8 at 0.7500 0.7500 0.7500
Tl ×4 at 0.0000 0.0000 0.0000
Au ×4 at 0.5000 0.0000 0.0000
I ×24 at 0.2579 0.5000 0.5000
Volume 404.3 Å³ per formula unit, formation energy −8.29 eV per formula unit

---

### Cs2YAuI6
Space group Fm-3m (No. 225), 40 atoms in the conventional cell
Cell: a = 11.867 Å
Cs ×8 at 0.7500 0.7500 0.2500
Y ×4 at 0.0000 0.0000 0.5000
Au ×4 at 0.5000 0.0000 0.5000
I ×24 at 0.7513 0.0000 0.0000
Volume 417.8 Å³ per formula unit, formation energy −13.09 eV per formula unit